# Relaxed crystal structures (calculated, machine-learned potential, ±1.2 kcal/mol per atom)

NaTiS2
Space group P6_3/mmc (No. 194), 8 atoms in the conventional cell
Cell: a = 3.501 Å, c = 16.031 Å
Na ×2; neighbours 2 S at 2.60 Å
Ti ×2; neighbours 6 S at 2.46 Å
S ×4; neighbours 3 Ti at 2.46 Å, 1 Na at 2.60 Å
Volume 85.1 Å³ per formula unit, formation energy -117 kcal/mol

MgCd
Space group Pmma (No. 51), 4 atoms in the conventional cell
Cell: a = 4.951 Å, b = 3.204 Å, c = 5.225 Å
Mg ×2; neighbours 8 Cd at 3.03–3.08 Å, 4 Mg at 3.14–3.20 Å
Cd ×2; neighbours 8 Mg at 3.03–3.08 Å, 4 Cd at 3.11–3.20 Å
Volume 41.4 Å³ per formula unit, formation energy -4 kcal/mol

Tl4MgNi4O12
Space group P1 (No. 1), 21 atoms in the conventional cell
Cell: a = 5.224 Å, b = 5.461 Å, c = 8.504 Å, α = 82.92 °, β = 87.65 °, γ = 87.98 °
Mg ×1; neighbours 5 O at 1.95–2.06 Å
Tl ×1; neighbours 7 O at 2.14–3.11 Å
Tl ×1; neighbours 7 O at 2.11–3.06 Å
Tl ×1; neighbours 7 O at 2.09–2.86 Å
Tl ×1; neighbours 6 O at 2.13–2.41 Å
Ni ×1; neighbours 5 O at 1.88–2.03 Å
Ni ×1; neighbours 6 O at 2.04–2.28 Å
Ni ×1; neighbours 5 O at 1.84–2.01 Å
Ni ×1; neighbours 6 O at 2.00–2.17 Å
O ×1; neighbours 2 Ni at 1.86–2.10 Å, 1 Mg at 2.06 Å, 1 Tl at 2.41 Å
O ×1; neighbours 2 Ni at 1.90–2.17 Å, 3 Tl at 2.14–2.86 Å
O ×1; neighbours 2 Ni at 1.84–2.06 Å, 2 Tl at 2.13–2.41 Å
O ×1; neighbours 2 Ni at 1.96–2.09 Å, 1 Mg at 1.98 Å, 1 Tl at 2.23 Å
O ×1; neighbours 2 Ni at 1.89–2.03 Å, 3 Tl at 2.21–3.06 Å
O ×1; neighbours 1 Mg at 2.04 Å, 1 Ni at 2.04 Å, 2 Tl at 2.19 Å
O ×1; neighbours 2 Ni at 1.88–2.08 Å, 3 Tl at 2.18–2.77 Å
O ×1; neighbours 2 Ni at 2.03 Å, 2 Tl at 2.11–2.44 Å
O ×1; neighbours 2 Ni at 2.00 Å, 2 Tl at 2.09–2.44 Å
O ×1; neighbours 2 Ni at 1.90–2.09 Å, 3 Tl at 2.19–2.68 Å
O ×1; neighbours 1 Mg at 2.04 Å, 1 Ni at 2.06 Å, 3 Tl at 2.13–3.11 Å
O ×1; neighbours 1 Mg at 1.95 Å, 2 Ni at 1.99–2.28 Å, 2 Tl at 2.17–2.44 Å
Volume 240.4 Å³ per formula unit, formation energy -507 kcal/mol


# Na8TiO6 polymorphs (±2 kcal/mol)

A) Pna2_1, 207.2 Å³ per formula unit, relative energy 0.0 kcal/mol; a = 13.510 Å, b = 6.412 Å, c = 9.567 Å
   Na: 3 to 5 O at 2.19–2.97 Å
   Ti: 4 O at 1.81–1.85 Å
   O: 0 to 1 Ti at 1.81–1.85 Å, 4 to 7 Na at 2.19–2.97 Å

B) P6_3cm, 219.1 Å³ per formula unit, relative energy 8.7 kcal/mol; a = 11.396 Å, c = 11.687 Å
   Na: 3 to 4 O at 2.13–2.99 Å
   Ti: 4 O at 1.81–1.83 Å
   O: 0 to 1 Ti at 1.81–1.83 Å, 3 to 6 Na at 2.13–2.99 Å


# Na2Ti9O19 polymorphs (±19 kJ/mol)

a) C2, 345.6 Å³ per formula unit, energy above the lowest 56.4 kJ/mol; a = 12.123 Å, b = 3.786 Å, c = 15.527 Å, β = 104.1 °
   Na: 7 O at 2.19–2.76 Å
   Ti: 6 O at 1.74–2.33 Å
   O: 2 to 4 Ti at 1.74–2.33 Å, 0 to 3 Na at 2.19–2.76 Å

b) P1, 346.0 Å³ per formula unit, energy above the lowest 0.0 kJ/mol; a = 3.780 Å, b = 6.353 Å, c = 15.359 Å, α = 95.6 °, β = 97.0 °, γ = 107.3 °
   Na: 7 to 12 O at 2.43–3.05 Å
   Ti: 6 O at 1.70–2.39 Å
   O: 2 to 4 Ti at 1.70–2.39 Å, 0 to 2 Na at 2.43–3.05 Å


# Na2Ti7O15 polymorphs (±4 kcal/mol)

A) Cm, 295.0 Å³ per formula unit, relative energy 1.6 kcal/mol
   Na: 4 to 8 O at 2.45–3.04 Å
   Ti: 6 O at 1.72–2.34 Å
   O: 2 to 4 Ti at 1.72–2.34 Å, 0 to 2 Na at 2.45–3.04 Å
B) P-1, 295.2 Å³ per formula unit, relative energy 0.0 kcal/mol
   Na: 4 to 7 O at 2.44–3.04 Å
   Ti: 6 O at 1.72–2.29 Å
   O: 2 to 4 Ti at 1.72–2.29 Å, 0 to 2 Na at 2.44–3.04 Å


# Na5Li3Ti5O14 polymorphs (±7 meV/atom)

a) P1, 279.2 Å³ per formula unit, relative energy 20 meV/atom; a = 5.155 Å, b = 6.907 Å, c = 8.086 Å, α = 88.6 °, β = 78.2 °, γ = 82.3 °
   Na: 6 O at 2.19–2.46 Å
   Li: 4 to 6 O at 1.97–2.42 Å
   Ti: 6 O at 1.85–2.22 Å
   O: 2 to 3 Ti at 1.85–2.22 Å, 0 to 3 Li at 1.97–2.42 Å, 1 to 3 Na at 2.19–2.46 Å
b) P1, 283.3 Å³ per formula unit, relative energy 0 meV/atom; a = 5.161 Å, b = 6.954 Å, c = 8.120 Å, α = 90.3 °, β = 101.3 °, γ = 97.4 °
   Na: 6 O at 2.24–2.47 Å
   Li: 4 to 6 O at 2.02–2.26 Å
   Ti: 6 O at 1.82–2.25 Å
   O: 2 to 3 Ti at 1.82–2.25 Å, 0 to 2 Li at 2.02–2.26 Å, 1 to 3 Na at 2.24–2.47 Å


# Isostructural NaMTi2O6, M = Ho, Er, Tm and Lu, Pmn2_1 (No. 31) (±0.03 eV/atom)

| compound | a (Å) | b (Å) | c (Å) | M–O distance (Å) | formation energy from the elements (eV/atom) |
| --- | --- | --- | --- | --- | --- |
| NaHoTi2O6 | 7.534 | 5.464 | 5.265 | 2.27 | −3.323 |
| NaErTi2O6 | 7.522 | 5.461 | 5.254 | 2.25 | −3.328 |
| NaTmTi2O6 | 7.511 | 5.457 | 5.243 | 2.24 | −3.322 |
| NaLuTi2O6 | 7.493 | 5.452 | 5.223 | 2.21 | −3.315 |


# NaTi2O4 polymorphs (±1.1 kcal/mol)

1) Pnma, 76.6 Å³ per formula unit, energy above the lowest 4.5 kcal/mol
   Na: 7 O at 2.27–2.46 Å
   Ti: 6 O at 1.97–2.07 Å, 3 Ti at 2.88 Å
   Ti: 6 O at 1.83–2.17 Å, 1 Ti at 2.89 Å
   O: 3 Ti at 2.00–2.03 Å, 2 Na at 2.42–2.46 Å
   O: 2 Ti at 1.83–1.97 Å, 3 Na at 2.27–2.44 Å
   O: 3 Ti at 1.94–2.17 Å, 2 Na at 2.45 Å
   O: 4 Ti at 1.99–2.09 Å

2) Imm2, 83.1 Å³ per formula unit, energy above the lowest 21.4 kcal/mol
   Na: 9 O at 2.27–3.03 Å
   Ti: 5 O at 1.88–2.02 Å, 2 Ti at 2.80 Å
   Ti: 5 O at 1.87–2.02 Å, 2 Ti at 2.80 Å
   O: 3 Ti at 1.90–2.02 Å, 1 Na at 2.34 Å
   O: 2 Ti at 1.87 Å, 2 Na at 2.27 Å
   O: 2 Ti at 1.88 Å, 4 Na at 3.03 Å
   O: 3 Ti at 1.93–2.02 Å, 2 Na at 2.49 Å

3) Pnma, 72.2 Å³ per formula unit, energy above the lowest 0.0 kcal/mol
   Na: 8 O at 2.36–2.56 Å
   Ti: 6 O at 1.92–2.04 Å
   Ti: 6 O at 1.98–2.01 Å
   O: 3 Ti at 1.92–2.04 Å, 2 Na at 2.36 Å
   O: 3 Ti at 1.99 Å, 2 Na at 2.55 Å
   O: 3 Ti at 2.00 Å, 2 Na at 2.36 Å
   O: 3 Ti at 1.98–2.03 Å, 2 Na at 2.56 Å

4) Fd-3m, 79.9 Å³ per formula unit, energy above the lowest 6.2 kcal/mol
   Na: 4 O at 2.14 Å
   Ti: 6 O at 2.01 Å
   O: 3 Ti at 2.01 Å, 1 Na at 2.14 Å


# NaTiO2 polymorphs (±7 meV/atom)

a) Pbca, 49.2 Å³ per formula unit, energy above the lowest 126 meV/atom; a = 5.533 Å, b = 12.205 Å, c = 5.824 Å
   Na (0.607, 0.304, 0.598): 6 O at 2.30–2.88 Å
   Ti (0.606, 0.447, 0.171): 5 O at 1.88–2.12 Å, 1 Ti at 2.65 Å
   O (0.619, 0.837, 0.255): 2 Ti at 1.88–2.08 Å, 4 Na at 2.30–2.54 Å
   O (0.798, 0.950, 0.844): 3 Ti at 1.94–2.12 Å, 2 Na at 2.34–2.88 Å
b) Fd-3m, 42.1 Å³ per formula unit, energy above the lowest 13 meV/atom; a = 8.764 Å; origin choice 2
   Na (0.250, 0.750, 0.000): 6 O at 2.33 Å
   Ti (0.500, 0.750, 0.250): 6 O at 2.07 Å
   O (0.235, 0.015, 0.015): 3 Ti at 2.07 Å, 3 Na at 2.33 Å
c) R-3m, 42.2 Å³ per formula unit, energy above the lowest 0 meV/atom; a = 3.002 Å, c = 16.211 Å
   Na (0.667, 0.333, 0.333): 6 O at 2.35 Å
   Ti (0.000, 0.000, 0.500): 6 O at 2.06 Å
   O (0.333, 0.667, 0.431): 3 Ti at 2.06 Å, 3 Na at 2.35 Å


# Na6Ti2O7 polymorphs

a) P1, 211.8 Å³ per formula unit, energy above the lowest 36 meV/atom
   Na: 4 to 6 O at 2.14–2.88 Å
   Ti: 4 O at 1.76–1.95 Å
   O: 1 to 2 Ti at 1.76–1.95 Å, 2 to 5 Na at 2.14–2.88 Å

b) P2/c, 210.8 Å³ per formula unit, energy above the lowest 0 meV/atom
   Na: 4 to 6 O at 2.23–2.99 Å
   Ti: 4 O at 1.78–1.92 Å
   O: 1 to 2 Ti at 1.78–1.92 Å, 2 to 5 Na at 2.23–2.99 Å

c) C2/c, 206.0 Å³ per formula unit, energy above the lowest 15 meV/atom
   Na: 4 to 6 O at 2.29–3.03 Å
   Ti: 4 O at 1.80–1.89 Å
   O: 1 to 2 Ti at 1.80–1.89 Å, 4 to 5 Na at 2.29–3.03 Å


# NaTiP2O7 polymorphs

A) P2_1/c, 134.1 Å³ per formula unit, relative energy 3 meV/atom
   Na: 9 O at 2.39–2.99 Å
   Ti: 6 O at 1.92–2.11 Å
   P: 4 O at 1.49–1.60 Å
   O: 1 to 2 P at 1.49–1.60 Å, 0 to 1 Ti at 1.92–2.11 Å, 0 to 3 Na at 2.39–2.99 Å
B) P2_1/c, 130.8 Å³ per formula unit, relative energy 0 meV/atom
   Na: 7 O at 2.42–3.05 Å
   Ti: 6 O at 1.99–2.08 Å
   P: 4 O at 1.49–1.61 Å
   O: 1 to 2 P at 1.49–1.61 Å, 0 to 2 Na at 2.42–3.05 Å, 0 to 1 Ti at 1.99–2.08 Å